## Crystal structures (calculated, ±0.05 eV/atom)

### K3RuF6
Space group C2/m (No. 12), 20 atoms in the conventional cell
Cell: a = 8.144 Å, b = 10.340 Å, c = 6.594 Å, β = 111.26 °
K ×2 at 0.5000 0.5000 0.0000; neighbours 6 F at 2.61–2.80 Å
K ×4 at 0.2500 0.7500 0.5000; neighbours 6 F at 2.61–2.77 Å
Ru ×2 at 0.5000 0.5000 0.5000; neighbours 6 F at 1.99 Å
F ×8 at 0.5773 0.6420 0.7198; neighbours 1 Ru at 2.00 Å, 3 K at 2.61–2.77 Å
F ×4 at 0.2220 0.0000 0.4378; neighbours 1 Ru at 1.99 Å, 3 K at 2.61–2.80 Å
Volume 258.7 Å³ per formula unit, formation energy -2.473 eV/atom

---

### Li2ZnSi
Space group P-3m1 (No. 164), 8 atoms in the conventional cell
Cell: a = 4.300 Å, c = 7.680 Å
Li ×2 at 0.0000 0.0000 0.7552; neighbours 3 Si at 2.48 Å, 3 Zn at 2.74 Å, 3 Li at 2.82 Å
Li ×2 at 0.6667 0.3333 0.4188; neighbours 1 Zn at 2.51 Å, 4 Si at 2.64–2.84 Å, 6 Li at 2.78–2.82 Å
Zn ×2 at 0.6667 0.3333 0.0925; neighbours 4 Li at 2.51–2.74 Å, 4 Si at 2.54–2.72 Å, 3 Zn at 2.86 Å
Si ×2 at 0.6667 0.3333 0.7622; neighbours 7 Li at 2.48–2.84 Å, 4 Zn at 2.54–2.72 Å
Volume 61.5 Å³ per formula unit, formation energy -0.182 eV/atom

---

### Hf6Co23
Space group Fm-3m (No. 225), 116 atoms in the conventional cell
Cell: a = 11.404 Å
Hf ×24 at 0.0000 0.5000 0.2086; neighbours 13 Co at 2.75–3.32 Å, 4 Hf at 3.36 Å
Co ×4 at 0.5000 0.5000 0.0000; neighbours 8 Co at 2.38 Å, 6 Hf at 3.32 Å
Co ×24 at 0.2500 0.2500 0.0000; neighbours 8 Co at 2.33–2.50 Å, 4 Hf at 2.89 Å
Co ×32 at 0.1205 0.1205 0.8795; neighbours 10 Co at 2.38–2.75 Å, 3 Hf at 2.75 Å
Co ×32 at 0.3263 0.3263 0.6737; neighbours 9 Co at 2.33–2.50 Å, 3 Hf at 2.83 Å
Volume 370.8 Å³ per formula unit, formation energy -0.254 eV/atom

---

### Cu3V2O8
Space group P-1 (No. 2), 13 atoms in the conventional cell
Cell: a = 5.087 Å, b = 5.367 Å, c = 6.493 Å, α = 68.44 °, β = 86.93 °, γ = 68.76 °
V ×2 at 0.6314 0.6524 0.2175; neighbours 4 O at 1.66–1.77 Å
Cu ×2 at 0.7311 0.8048 0.6732; neighbours 5 O at 1.92–2.29 Å
Cu ×1 at 0.0000 0.0000 0.0000; neighbours 4 O at 1.90–1.97 Å
O ×2 at 0.6231 0.8565 0.3774; neighbours 1 V at 1.75 Å, 2 Cu at 1.92–1.98 Å
O ×2 at 0.7731 0.8001 0.9673; neighbours 1 V at 1.77 Å, 2 Cu at 1.90–1.92 Å
O ×2 at 0.6905 0.3633 0.8289; neighbours 1 V at 1.72 Å, 2 Cu at 1.97–2.29 Å
O ×2 at 0.8581 0.3211 0.3528; neighbours 1 V at 1.66 Å, 1 Cu at 1.97 Å
Volume 153.0 Å³ per formula unit, formation energy -1.654 eV/atom